YReN3 polymorphs (computed, ±7 meV/atom)

a) P1, 59.0 Å³ per formula unit, energy above the lowest 147 meV/atom
   Y: 12 N at 2.48–3.07 Å
   Re: 6 N at 1.92–1.98 Å
   N: 2 Re at 1.92–1.98 Å, 4 Y at 2.48–3.07 Å

b) Pnma, 57.0 Å³ per formula unit, energy above the lowest 0 meV/atom
   Y: 10 N at 2.34–3.25 Å
   Re: 6 N at 1.97–2.00 Å
   N: 2 Re at 1.97–2.00 Å, 3 to 4 Y at 2.34–3.25 Å

c) R-3c, 57.1 Å³ per formula unit, energy above the lowest 38 meV/atom
   Y: 12 N at 2.33–3.17 Å
   Re: 6 N at 1.97 Å
   N: 2 Re at 1.97 Å, 4 Y at 2.33–3.17 Å

d) P-1, 71.9 Å³ per formula unit, energy above the lowest 114 meV/atom
   Y: 6 to 7 N at 2.23–2.71 Å
   Re: 4 N at 1.75–1.97 Å
   N: 1 to 2 Re at 1.75–1.97 Å, 1 to 3 Y at 2.23–2.71 Å

---

YSF polymorphs (±1.9 kJ/mol)

A) P4/nmm, 47.6 Å³ per formula unit, energy above the lowest 0.0 kJ/mol; a = 3.750 Å, c = 6.775 Å; origin choice 2
   Y (0.250, 0.250, 0.227): 4 F at 2.43 Å, 5 S at 2.79–2.83 Å
   S (0.250, 0.250, 0.645): 5 Y at 2.79–2.83 Å
   F (0.250, 0.750, 0.000): 4 Y at 2.43 Å
B) P6_3/mmc, 58.3 Å³ per formula unit, energy above the lowest 15.6 kJ/mol; a = 4.015 Å, c = 16.693 Å
   Y (0.667, 0.333, 0.750): 6 F at 2.32 Å, 2 S at 2.74 Å
   Y (0.000, 0.000, 0.500): 6 S at 2.73 Å
   S (0.667, 0.333, 0.586): 4 Y at 2.73 Å
   F (0.333, 0.667, 0.750): 3 Y at 2.32 Å
   F (0.000, 0.000, 0.750): 3 Y at 2.32 Å